## Lattice parameter a in Å of A6Fe13X, I4/mcm (calculated, ±0.7%)

A \ X,Ga,In,Tl
Pr,8.04,8.06,8.05
Nd,8.02,8.05,8.04
Sm,,8.01,8.00


## G2Fe17, G = Gd, Tb, Ho, Er, Tm and Lu, space group P6_3/mmc (No. 194) (±1.2 kcal/mol per atom)

| compound | a (Å) | c (Å) | G–Fe distance (Å) | energy of formation (kcal/mol) |
| --- | --- | --- | --- | --- |
| Gd2Fe17 | 8.508 | 8.284 | 2.95 | 7 |
| Tb2Fe17 | 8.487 | 8.275 | 2.95 | 5 |
| Ho2Fe17 | 8.466 | 8.262 | 2.94 | 3 |
| Er2Fe17 | 8.459 | 8.252 | 2.94 | 2 |
| Tm2Fe17 | 8.449 | 8.249 | 2.94 | 1 |
| Lu2Fe17 | 8.430 | 8.239 | 2.93 | 1 |


## Crystal structures (±5 kJ/mol per atom)

### Fe
Space group P4_2/mnm (No. 136), 28 atoms in the conventional cell
Cell: a = 8.608 Å, c = 4.607 Å
Fe ×4; neighbours 13 Fe at 2.34–3.03 Å
Fe ×8; neighbours 14 Fe at 2.32–2.83 Å
Fe ×8; neighbours 12 Fe at 2.40–3.27 Å
Fe ×8; neighbours 13 Fe at 2.27–3.03 Å
Volume 12.2 Å³ per formula unit, formation energy 19 kJ/mol

### Fe3Ga4
Space group C2/m (No. 12), 42 atoms in the conventional cell
Cell: a = 10.003 Å, b = 7.635 Å, c = 7.817 Å, β = 106.31 °
Ga ×4; neighbours 6 Fe at 2.45–2.60 Å, 4 Ga at 2.92 Å
Ga ×4; neighbours 5 Fe at 2.50–2.70 Å, 5 Ga at 2.74–2.91 Å
Ga ×8; neighbours 6 Fe at 2.46–2.64 Å, 6 Ga at 2.72–3.05 Å
Ga ×8; neighbours 5 Fe at 2.47–2.63 Å, 6 Ga at 2.58–3.05 Å
Fe ×2; neighbours 4 Fe at 2.55 Å, 8 Ga at 2.60–2.64 Å
Fe ×4; neighbours 7 Ga at 2.45–2.50 Å, 4 Fe at 2.70–2.88 Å
Fe ×4; neighbours 8 Ga at 2.50–2.70 Å, 3 Fe at 2.58–2.70 Å
Fe ×8; neighbours 7 Ga at 2.47–2.57 Å, 5 Fe at 2.55–3.06 Å
Volume 95.5 Å³ per formula unit, formation energy -115 kJ/mol

### Fe3Ga
Space group I4/mmm (No. 139), 8 atoms in the conventional cell
Cell: a = 3.848 Å, c = 6.537 Å
Ga ×2; neighbours 14 Fe at 2.52–3.27 Å
Fe ×2; neighbours 8 Fe at 2.52 Å, 6 Ga at 2.72–3.27 Å
Fe ×4; neighbours 4 Ga at 2.52 Å, 10 Fe at 2.52–3.27 Å
Volume 48.4 Å³ per formula unit, formation energy -40 kJ/mol

### Fe3Ga
Space group Fm-3m (No. 225), 16 atoms in the conventional cell
Cell: a = 5.775 Å
Ga ×4; neighbours 14 Fe at 2.50–2.89 Å
Fe ×4; neighbours 8 Fe at 2.50 Å, 6 Ga at 2.89 Å
Fe ×8; neighbours 4 Ga at 2.50 Å, 10 Fe at 2.50–2.89 Å
Volume 48.1 Å³ per formula unit, formation energy -37 kJ/mol


## RFe2, R = Ce, Pr, Gd, Tb, Dy, Ho and Tm, space group Fd-3m (No. 227) (±0.05 eV/atom)

compound: CeFe2, PrFe2, GdFe2, TbFe2, DyFe2, HoFe2, TmFe2
a (Å): 7.314, 7.429, 7.350, 7.310, 7.289, 7.267, 7.231
R–Fe distance (Å): 3.03, 3.08, 3.05, 3.03, 3.02, 3.01, 3.00
formation energy from the elements (eV/atom): -0.044, 0.030, -0.032, -0.058, -0.073, -0.082, -0.111


## Crystal structures (±1.2 kcal/mol per atom)

FeNb2Se4
Space group P6_3/mmc (No. 194), 28 atoms in the conventional cell
Cell: a = 7.157 Å, c = 12.614 Å
Nb ×2 at 0.0000 0.0000 0.7500
Nb ×6 at 0.5266 0.4734 0.7500
Fe ×2 at 0.0000 0.0000 0.0000
Fe ×2 at 0.3333 0.6667 0.7500
Se ×12 at 0.1680 0.8320 0.8763
Se ×4 at 0.3333 0.6667 0.3989
Volume 139.9 Å³ per formula unit, formation energy -114 kcal/mol

---

CrFe2Al
Space group Cmm2 (No. 35), 8 atoms in the conventional cell
Cell: a = 2.999 Å, b = 4.086 Å, c = 8.012 Å
Al ×2 at 0.0000 0.0000 0.7462
Cr ×2 at 0.5000 0.0000 0.0053
Fe ×2 at 0.0000 0.5000 0.4962
Fe ×2 at 0.0000 0.0000 0.2524
Volume 49.1 Å³ per formula unit, formation energy 3 kcal/mol


## XFe3, X = V, Cr, Ni and Cu, space group Fm-3m (No. 225) (±0.05 eV/atom)

VFe3: a 5.739 Å; X–Fe distance 2.49 Å; energy of formation -0.073 eV/atom. CrFe3: a 5.707 Å; X–Fe distance 2.47 Å; energy of formation 0.092 eV/atom. NiFe3: a 5.698 Å; X–Fe distance 2.47 Å; energy of formation 0.008 eV/atom. CuFe3: a 5.737 Å; X–Fe distance 2.48 Å; energy of formation 0.154 eV/atom.